Crystal structures (calculated, ±0.05 eV per atom)

### RbNO3
Space group R32 (No. 155), 15 atoms in the conventional cell
Cell: a = 5.686 Å, c = 10.277 Å
Rb ×3 at 0.3333 0.6667 0.1667
N ×3 at 0.0000 0.0000 0.0000
O ×9 at 0.6667 0.1131 0.3333
Volume 95.9 Å³ per formula unit, formation energy -5.08 eV per formula unit
Same arrangement of atoms: BaCO3, KNO3, SrCO3

---

### Rb2PtI5
Space group C2/m (No. 12), 32 atoms in the conventional cell
Cell: a = 10.945 Å, b = 10.920 Å, c = 11.267 Å, β = 90.14 °
Rb ×8 at 0.7500 0.2499 0.2538
Pt ×2 at 0.5000 0.5000 0.5000
Pt ×2 at 0.0000 0.0000 0.0000
I ×4 at 0.5000 0.7420 0.5000
I ×4 at 0.5000 0.7437 0.0000
I ×4 at 0.7585 0.0000 0.4996
I ×4 at 0.7570 0.0000 0.9993
I ×4 at 0.9999 0.0000 0.2421
Volume 336.7 Å³ per formula unit, formation energy -7.36 eV per formula unit

---

### B2S3
Space group R-3c (No. 167), 30 atoms in the conventional cell
Cell: a = 5.421 Å, c = 20.862 Å
B ×12 at 0.6667 0.3333 0.2495
S ×18 at 0.6711 0.6711 0.2500
Volume 88.5 Å³ per formula unit, formation energy -2.15 eV per formula unit

---

### YH3B6O12
Space group R3c (No. 161), 132 atoms in the conventional cell
Cell: a = 8.346 Å, c = 20.525 Å
Y ×6 at 0.0000 0.0000 0.4653
B ×18 at 0.9900 0.7557 0.5991
B ×18 at 0.7045 0.7074 0.5481
H ×18 at 0.7581 0.8705 0.3510
O ×18 at 0.9200 0.2418 0.4832
O ×18 at 0.7652 0.9373 0.3908
O ×18 at 0.7756 0.9109 0.5474
O ×18 at 0.8021 0.6666 0.5991
Volume 206.4 Å³ per formula unit, formation energy -57.25 eV per formula unit

---

### Li4MnCr4Ti4O18
Space group P-1 (No. 2), 62 atoms in the conventional cell
Cell: a = 2.895 Å, b = 9.105 Å, c = 23.832 Å, α = 88.97 °, β = 89.96 °, γ = 89.82 °
Li ×2 at 0.9962 0.6944 0.4891
Li ×2 at 0.3586 0.6565 0.7080
Li ×2 at 0.7371 0.8551 0.2092
Li ×2 at 0.0046 0.8085 0.9940
Ti ×2 at 0.0034 0.4846 0.5986
Ti ×2 at 0.4861 0.6983 0.3114
Ti ×2 at 0.5118 0.7903 0.8134
Ti ×2 at 0.0073 0.0227 0.0996
Mn ×1 at 0.0000 0.5000 0.0000
Mn ×1 at 0.0000 0.0000 0.5000
Cr ×2 at 0.9999 0.4467 0.8131
Cr ×2 at 0.4994 0.6774 0.0901
Cr ×2 at 0.5006 0.8293 0.5838
Cr ×2 at 0.0036 0.0422 0.3089
O ×2 at 0.9991 0.4601 0.8997
O ×2 at 0.4939 0.5770 0.4470
O ×2 at 0.5060 0.5099 0.6557
O ×2 at 0.4983 0.6897 0.1691
O ×2 at 0.9893 0.6441 0.2607
O ×2 at 0.4991 0.6388 0.0078
O ×2 at 0.4986 0.5908 0.7928
O ×2 at 0.9918 0.7218 0.3625
O ×2 at 0.0024 0.6828 0.5758
O ×2 at 0.9982 0.8223 0.0777
O ×2 at 0.0068 0.7738 0.8647
O ×2 at 0.5043 0.9040 0.2871
O ×2 at 0.5012 0.8605 0.5004
O ×2 at 0.0100 0.8440 0.7597
O ×2 at 0.4978 0.8351 0.6647
O ×2 at 0.4944 0.9971 0.1565
O ×2 at 0.5032 0.9189 0.9477
O ×2 at 0.9991 0.9724 0.5799
Volume 314.0 Å³ per formula unit, formation energy -81.24 eV per formula unit

---

### NTe2O6
Space group P-1 (No. 2), 36 atoms in the conventional cell
Cell: a = 5.075 Å, b = 6.871 Å, c = 15.295 Å, α = 90.98 °, β = 90.71 °, γ = 90.27 °
Te ×2 at 0.7856 0.0790 0.3707
Te ×2 at 0.7756 0.5699 0.1342
Te ×2 at 0.7189 0.6782 0.7491
Te ×2 at 0.7183 0.1781 0.7461
N ×2 at 0.9233 0.0344 0.0199
N ×2 at 0.5847 0.5357 0.4849
O ×2 at 0.7557 0.5877 0.0201
O ×2 at 0.7674 0.1059 0.4847
O ×2 at 0.7245 0.9315 0.8015
O ×2 at 0.7180 0.4275 0.6937
O ×2 at 0.9572 0.3600 0.1869
O ×2 at 0.4763 0.9169 0.3519
O ×2 at 0.5323 0.5910 0.8475
O ×2 at 0.0372 0.1350 0.6819
O ×2 at 0.0891 0.7278 0.1551
O ×2 at 0.6094 0.2817 0.3112
O ×2 at 0.3956 0.2217 0.8071
O ×2 at 0.9035 0.7633 0.6495
Volume 133.3 Å³ per formula unit, formation energy -6.40 eV per formula unit

Crystal structures (±5 kJ/mol per atom)

SrEuTiNbO6
Space group F-43m (No. 216), 40 atoms in the conventional cell
Cell: a = 7.911 Å
Sr ×4 at 0.2500 0.2500 0.2500
Eu ×4 at 0.2500 0.2500 0.7500
Ti ×4 at 0.0000 0.5000 0.0000
Nb ×4 at 0.0000 0.0000 0.0000
O ×24 at 0.7486 0.0000 0.0000
Volume 123.8 Å³ per formula unit, formation energy -3182 kJ/mol

La3Ta
Space group I4/mmm (No. 139), 8 atoms in the conventional cell
Cell: a = 4.942 Å, c = 9.717 Å
La ×4 at 0.0000 0.5000 0.2500
La ×2 at 0.0000 0.0000 0.5000
Ta ×2 at 0.5000 0.5000 0.5000
Volume 118.7 Å³ per formula unit, formation energy 184 kJ/mol

ReIn2B
Space group Fm-3m (No. 225), 16 atoms in the conventional cell
Cell: a = 6.502 Å
In ×8 at 0.7500 0.2500 0.7500
Re ×4 at 0.0000 0.0000 0.0000
B ×4 at 0.0000 0.0000 0.5000
Volume 68.7 Å³ per formula unit, formation energy 546 kJ/mol